# Crystal structures of CdCoO3 (computed, from a machine-learned potential, ±0.8 kcal/mol)

A) Pnma, 52.3 Å³ per formula unit, energy above the lowest 11.7 kcal/mol
   Cd: 6 O at 2.21–2.52 Å
   Co: 6 O at 1.78–2.11 Å
   O: 2 Co at 1.94 Å, 2 Cd at 2.21–2.28 Å
   O: 2 Co at 1.78–2.11 Å, 2 Cd at 2.25–2.52 Å
B) C2/c, 55.0 Å³ per formula unit, energy above the lowest 4.0 kcal/mol
   Cd: 5 O at 2.14–2.38 Å
   Co: 6 O at 1.78–1.98 Å
   Co: 6 O at 1.84–1.92 Å
   O: 3 Co at 1.88–1.98 Å, 1 Cd at 2.31 Å
   O: 1 Co at 1.78 Å, 2 Cd at 2.18–2.24 Å
   O: 2 Co at 1.84–1.88 Å, 2 Cd at 2.14–2.38 Å
C) R-3, 53.8 Å³ per formula unit, energy above the lowest 0.0 kcal/mol
   Cd: 6 O at 2.17–2.43 Å
   Co: 6 O at 1.87 Å
   O: 2 Co at 1.87 Å, 2 Cd at 2.17–2.43 Å


# Crystal structures of Mg14CoCd (±10 kJ/mol)

1) Amm2, 339.1 Å³ per formula unit, energy above the lowest 1.3 kJ/mol; a = 9.979 Å, b = 6.308 Å, c = 10.773 Å
   Mg: 8 to 12 Mg at 2.99–3.26 Å, 0 to 2 Co at 2.90–3.29 Å, 0 to 2 Cd at 2.94–3.22 Å
   Cd: 10 Mg at 2.94–3.22 Å, 2 Co at 3.15 Å
   Co: 10 Mg at 2.90–3.29 Å, 2 Cd at 3.15 Å
2) P-6m2, 337.3 Å³ per formula unit, energy above the lowest 0.0 kJ/mol; a = 6.242 Å, c = 9.996 Å
   Mg: 10 to 12 Mg at 3.02–3.22 Å, 0 to 2 Co at 2.96–3.12 Å, 0 to 2 Cd at 3.12 Å
   Cd: 12 Mg at 3.12 Å
   Co: 12 Mg at 2.96–3.12 Å


# Crystal structures of Mg14CdCoO16 (±7 meV/atom)

1) P4/mmm, 303.5 Å³ per formula unit, relative energy 0 meV/atom; a = 8.462 Å, c = 4.238 Å
   Mg: 6 O at 1.99–2.16 Å
   Cd: 6 O at 2.12–2.24 Å
   Co: 6 O at 2.12 Å
   O: 4 to 6 Mg at 1.99–2.16 Å, 0 to 2 Co at 2.12 Å, 0 to 2 Cd at 2.12–2.24 Å

2) Pmmm, 303.7 Å³ per formula unit, relative energy 1 meV/atom; a = 4.239 Å, b = 8.458 Å, c = 8.471 Å
   Mg: 6 O at 2.00–2.16 Å
   Cd: 6 O at 2.12–2.24 Å
   Co: 6 O at 2.01–2.17 Å
   O: 4 to 6 Mg at 2.00–2.16 Å, 0 to 2 Co at 2.01–2.17 Å, 0 to 2 Cd at 2.12–2.24 Å


# Crystal structures of MgCd2Co4O8 (±2 kcal/mol)

A) P-1, 161.7 Å³ per formula unit, relative energy 15.2 kcal/mol; a = 5.500 Å, b = 5.724 Å, c = 5.971 Å, α = 61.7 °, β = 77.6 °, γ = 84.2 °
   Mg: 6 O at 2.03–2.16 Å
   Cd: 5 O at 2.12–2.38 Å
   Co: 4 to 6 O at 1.84–2.38 Å
   O: 2 to 3 Co at 1.84–2.38 Å, 0 to 1 Mg at 2.03–2.16 Å, 1 to 2 Cd at 2.12–2.38 Å

B) Cm, 159.6 Å³ per formula unit, relative energy 0.0 kcal/mol; a = 10.216 Å, b = 5.845 Å, c = 7.342 Å, β = 133.2 °
   Mg: 6 O at 2.01–2.16 Å
   Cd: 4 to 6 O at 2.01–2.41 Å
   Co: 4 to 6 O at 1.86–2.14 Å
   O: 2 to 3 Co at 1.86–2.14 Å, 0 to 1 Mg at 2.01–2.16 Å, 0 to 2 Cd at 2.01–2.41 Å

C) Cm, 193.1 Å³ per formula unit, relative energy 97.6 kcal/mol; a = 12.686 Å, b = 5.845 Å, c = 5.864 Å, β = 117.3 °
   Mg: 4 O at 1.92–1.94 Å
   Cd: 4 O at 2.15–2.31 Å
   Co: 5 O at 1.88–2.06 Å, 2 Co at 2.56–2.58 Å
   O: 2 to 3 Co at 1.88–2.06 Å, 1 Cd at 2.15–2.31 Å, 0 to 1 Mg at 1.92–1.94 Å

D) Imm2, 172.9 Å³ per formula unit, relative energy 49.0 kcal/mol; a = 5.910 Å, b = 6.536 Å, c = 8.952 Å
   Mg: 4 O at 1.91–2.01 Å
   Cd: 4 O at 2.10–2.28 Å
   Co: 5 to 6 O at 1.80–2.24 Å
   O: 2 to 3 Co at 1.80–2.24 Å, 1 Cd at 2.10–2.28 Å, 0 to 1 Mg at 1.91–2.01 Å

E) C2, 161.0 Å³ per formula unit, relative energy 23.3 kcal/mol; a = 10.284 Å, b = 5.716 Å, c = 6.406 Å, β = 121.2 °
   Mg: 6 O at 2.03–2.07 Å
   Cd: 4 O at 2.12–2.25 Å
   Co: 4 to 6 O at 1.82–2.28 Å, 0 to 2 Co at 2.56 Å
   O: 2 to 3 Co at 1.82–2.28 Å, 0 to 1 Mg at 2.03–2.07 Å, 1 Cd at 2.12–2.25 Å

F) P1, 160.3 Å³ per formula unit, relative energy 26.8 kcal/mol; a = 5.787 Å, b = 5.810 Å, c = 6.346 Å, α = 62.9 °, β = 89.2 °, γ = 61.0 °
   Mg: 6 O at 2.00–2.17 Å
   Cd: 4 O at 2.10–2.33 Å
   Co: 4 to 6 O at 1.84–2.22 Å, 0 to 2 Co at 2.48–2.56 Å
   O: 2 to 3 Co at 1.84–2.22 Å, 0 to 1 Mg at 2.00–2.17 Å, 1 Cd at 2.10–2.33 Å